Crystal structures of Na2GeO10 (computed, from a machine-learned potential, ±8 kJ/mol)

a) P1, 233.8 Å³ per formula unit, relative energy 0.0 kJ/mol; a = 5.968 Å, b = 7.371 Å, c = 22.316 Å, α = 90.0 °, β = 90.0 °, γ = 107.7 °
   Na: 6 to 7 O at 2.19–2.99 Å
   Ge: 4 O at 1.65–1.86 Å
   O: 0 to 2 O at 1.20–1.45 Å, 0 to 1 Ge at 1.65–1.86 Å, 0 to 3 Na at 2.19–2.99 Å
b) P2_1/c, 195.2 Å³ per formula unit, relative energy 120.7 kJ/mol; a = 4.836 Å, b = 20.283 Å, c = 8.728 Å, β = 114.2 °
   Na: 6 to 7 O at 2.29–2.90 Å
   Ge: 4 O at 1.64–1.85 Å
   O: 0 to 2 O at 1.33–1.35 Å, 0 to 1 Ge at 1.64–1.85 Å, 0 to 2 Na at 2.29–2.90 Å

* * *

Crystal structures of Na2H4Te2O7 (±7 meV/atom)

a) P-1, 192.2 Å³ per formula unit, energy above the lowest 0 meV/atom
   Na: 5 to 6 O at 2.32–2.53 Å
   Te: 3 to 4 O at 1.84–2.14 Å
   H: 1 O at 0.98 Å
   O: 0 to 2 Te at 1.84–2.14 Å, 1 to 2 Na at 2.32–2.53 Å, 0 to 2 H at 0.98 Å

b) P1, 199.1 Å³ per formula unit, energy above the lowest 284 meV/atom
   Na: 5 to 6 O at 2.27–2.89 Å
   Te: 2 to 5 O at 1.81–2.28 Å
   H: 1 O at 0.96–0.98 Å
   O: 0 to 2 Te at 1.81–2.28 Å, 0 to 2 Na at 2.27–2.89 Å, 0 to 1 O at 1.46–1.49 Å, 0 to 2 H at 0.96–0.98 Å